# Crystal structures (calculated, machine-learned potential, ±1.2 kcal/mol per atom)

### GdPdCu4
Space group R3m (No. 160), 18 atoms in the conventional cell
Cell: a = 4.943 Å, c = 12.847 Å
Gd ×3 at 0.0000 0.0000 0.0011; neighbours 3 Pd at 2.90 Å, 13 Cu at 2.98–3.11 Å
Cu ×9 at 0.1674 0.8326 0.2041; neighbours 7 Cu at 2.46–3.24 Å, 2 Pd at 2.55–2.60 Å, 3 Gd at 2.98 Å
Cu ×3 at 0.6667 0.3333 0.0973; neighbours 9 Cu at 2.83–3.24 Å, 3 Pd at 2.95 Å, 4 Gd at 3.05–3.11 Å
Pd ×3 at 0.3333 0.6667 0.0395; neighbours 9 Cu at 2.55–2.95 Å, 3 Gd at 2.90 Å
Volume 90.6 Å³ per formula unit, formation energy -43 kcal/mol
Same arrangement of atoms: SmPdCu4

### Gd2RuCu
Space group Fm-3m (No. 225), 16 atoms in the conventional cell
Cell: a = 6.886 Å
Gd ×8 at 0.7500 0.7500 0.7500; neighbours 4 Ru at 2.98 Å, 4 Cu at 2.98 Å, 18 Gd at 3.44–4.87 Å
Cu ×4 at 0.0000 0.0000 0.0000; neighbours 8 Gd at 2.98 Å, 6 Ru at 3.44 Å
Ru ×4 at 0.0000 0.0000 0.5000; neighbours 8 Gd at 2.98 Å, 6 Cu at 3.44 Å
Volume 81.6 Å³ per formula unit, formation energy -23 kcal/mol

### SrCuGdS3
Space group Pnma (No. 62), 24 atoms in the conventional cell
Cell: a = 10.267 Å, b = 3.936 Å, c = 12.890 Å
Sr ×4 at 0.2780 0.2500 0.0013; neighbours 7 S at 2.98–3.17 Å
Gd ×4 at 0.0160 0.2500 0.7605; neighbours 6 S at 2.73–2.78 Å
Cu ×4 at 0.2347 0.2500 0.2768; neighbours 4 S at 2.33–2.39 Å
S ×4 at 0.0494 0.2500 0.3823; neighbours 1 Cu at 2.34 Å, 2 Gd at 2.78 Å, 3 Sr at 3.06–3.17 Å
S ×4 at 0.2613 0.2500 0.6721; neighbours 2 Cu at 2.39 Å, 2 Gd at 2.75 Å, 2 Sr at 2.98 Å
S ×4 at 0.4075 0.2500 0.3942; neighbours 1 Cu at 2.33 Å, 2 Gd at 2.73 Å, 2 Sr at 3.07 Å
Volume 130.2 Å³ per formula unit, formation energy -271 kcal/mol